Crystal structure (computed, machine-learned potential, ±0.7 kcal/mol per atom)

Li2Ni5Si5O16
Space group P1 (No. 1), 28 atoms in the conventional cell
Cell: a = 4.837 Å, b = 7.074 Å, c = 9.736 Å, α = 91.09 °, β = 90.37 °, γ = 90.21 °
Li ×1 at 0.6634 0.5205 0.6569
Li ×1 at 0.1952 0.0005 0.8617
Si ×1 at 0.7093 0.9881 0.6679
Si ×1 at 0.8134 0.7629 0.4081
Si ×1 at 0.6748 0.7429 0.9031
Si ×1 at 0.3033 0.2623 0.0899
Si ×1 at 0.2168 0.2281 0.5912
Ni ×1 at 0.7897 0.0149 0.1420
Ni ×1 at 0.7900 0.5154 0.1540
Ni ×1 at 0.2903 0.4920 0.3637
Ni ×1 at 0.1937 0.5017 0.8441
Ni ×1 at 0.2961 0.9904 0.3333
O ×1 at 0.6964 0.9453 0.3303
O ×1 at 0.8014 0.9343 0.8230
O ×1 at 0.7684 0.7618 0.0635
O ×1 at 0.1459 0.7494 0.3910
O ×1 at 0.3481 0.7549 0.8767
O ×1 at 0.7389 0.7953 0.5731
O ×1 at 0.6855 0.5635 0.3537
O ×1 at 0.7979 0.5537 0.8350
O ×1 at 0.2863 0.4336 0.6512
O ×1 at 0.1820 0.4498 0.1700
O ×1 at 0.6359 0.2650 0.1238
O ×1 at 0.2755 0.2320 0.4285
O ×1 at 0.8955 0.1640 0.6188
O ×1 at 0.2281 0.2570 0.9295
O ×1 at 0.3903 0.0562 0.6637
O ×1 at 0.1880 0.0645 0.1522
Volume 333.0 Å³ per formula unit, formation energy -1492 kcal/mol


Crystal structures (±0.05 eV/atom)

W2N3
Space group Cm (No. 8), 20 atoms in the conventional cell
Cell: a = 4.979 Å, b = 8.570 Å, c = 5.316 Å, β = 108.31 °
W ×4 at 0.8379 0.8316 0.0088; neighbours 6 N at 2.08–2.11 Å, 5 W at 2.84–2.89 Å
W ×2 at 0.8229 0.5000 0.9838; neighbours 6 N at 2.05–2.09 Å, 6 W at 2.72–2.87 Å
W ×2 at 0.0083 0.5000 0.5236; neighbours 6 N at 1.97–2.10 Å, 2 W at 2.72–2.87 Å
N ×2 at 0.9081 0.0000 0.7484; neighbours 4 W at 1.97–2.10 Å
N ×4 at 0.9199 0.6682 0.7461; neighbours 4 W at 2.00–2.11 Å
N ×4 at 0.0783 0.6586 0.2515; neighbours 4 W at 2.08–2.09 Å
N ×2 at 0.5957 0.5000 0.2535; neighbours 4 W at 2.09–2.10 Å
Volume 53.8 Å³ per formula unit, formation energy -0.360 eV/atom

---

Rb2CuH8P4O16
Space group P-1 (No. 2), 31 atoms in the conventional cell
Cell: a = 6.859 Å, b = 7.403 Å, c = 7.771 Å, α = 83.27 °, β = 71.22 °, γ = 84.01 °
Rb ×2 at 0.3923 0.2728 0.2168; neighbours 10 O at 2.90–3.45 Å
Cu ×1 at 0.0000 0.5000 0.0000; neighbours 6 O at 1.97–2.35 Å
P ×2 at 0.7500 0.8113 0.2470; neighbours 4 O at 1.50–1.61 Å
P ×2 at 0.1713 0.7268 0.2387; neighbours 4 O at 1.49–1.60 Å
H ×2 at 0.4452 0.7280 0.4037; neighbours 1 O at 1.01 Å
H ×2 at 0.2477 0.9551 0.0360; neighbours 1 O at 1.01 Å
H ×2 at 0.8713 0.3149 0.3788; neighbours 1 O at 0.97 Å
H ×2 at 0.8842 0.1816 0.2340; neighbours 1 O at 0.97 Å
O ×2 at 0.7649 0.6690 0.1201; neighbours 1 P at 1.50 Å, 1 Cu at 1.98 Å, 1 Rb at 3.11 Å
O ×2 at 0.5605 0.7890 0.4223; neighbours 1 H at 1.01 Å, 1 P at 1.56 Å, 1 Rb at 2.90 Å
O ×2 at 0.7590 0.0043 0.1632; neighbours 1 P at 1.50 Å, 1 Rb at 2.99 Å
O ×2 at 0.9308 0.7708 0.3390; neighbours 2 P at 1.60 Å, 1 Rb at 3.45 Å
O ×2 at 0.1965 0.6132 0.0841; neighbours 1 P at 1.50 Å, 1 Cu at 1.97 Å, 2 Rb at 2.97–3.15 Å
O ×2 at 0.2597 0.6436 0.3841; neighbours 1 P at 1.49 Å, 1 Rb at 3.10 Å
O ×2 at 0.2649 0.9143 0.1594; neighbours 1 H at 1.01 Å, 1 P at 1.57 Å, 2 Rb at 3.00–3.44 Å
O ×2 at 0.9473 0.2849 0.2554; neighbours 2 H at 0.97 Å, 1 Cu at 2.35 Å, 1 Rb at 2.96 Å
Volume 370.1 Å³ per formula unit, formation energy -1.910 eV/atom